Isostructural XRh2Ge2, X = La, Ce, Pr, Nd, Sm, Eu, Gd, Tb, Dy, Ho, Er and Tm, I4/mmm (No. 139) (computed, from a machine-learned potential, ±5 kJ/mol per atom)

| compound | a (Å) | c (Å) | volume per formula unit (Å³) | X–Ge distance (Å) | formation energy (kJ/mol) |
| --- | --- | --- | --- | --- | --- |
| LaRh2Ge2 | 4.166 | 10.489 | 91.0 | 3.23 | -467 |
| CeRh2Ge2 | 4.139 | 10.384 | 88.9 | 3.20 | -479 |
| PrRh2Ge2 | 4.134 | 10.368 | 88.6 | 3.20 | -477 |
| NdRh2Ge2 | 4.124 | 10.348 | 88.0 | 3.19 | -474 |
| SmRh2Ge2 | 4.112 | 10.293 | 87.0 | 3.17 | -471 |
| EuRh2Ge2 | 4.151 | 10.504 | 90.5 | 3.23 | -413 |
| GdRh2Ge2 | 4.100 | 10.249 | 86.1 | 3.16 | -465 |
| TbRh2Ge2 | 4.092 | 10.215 | 85.5 | 3.15 | -465 |
| DyRh2Ge2 | 4.091 | 10.191 | 85.3 | 3.15 | -463 |
| HoRh2Ge2 | 4.085 | 10.175 | 84.9 | 3.14 | -460 |
| ErRh2Ge2 | 4.080 | 10.160 | 84.5 | 3.14 | -456 |
| TmRh2Ge2 | 4.078 | 10.145 | 84.3 | 3.13 | -448 |

Isostructural MRhGe3, M = La, Ce, Pr and Eu, I4mm (No. 107) (±1.2 kcal/mol per atom)

| compound | a (Å) | c (Å) | energy of formation (kcal/mol) |
| --- | --- | --- | --- |
| LaRhGe3 | 4.401 | 10.009 | -93 |
| CeRhGe3 | 4.367 | 9.944 | -92 |
| PrRhGe3 | 4.356 | 9.997 | -91 |
| EuRhGe3 | 4.373 | 10.082 | -75 |

Isostructural MRu2P2, M = Ce, Pr, Nd, Sm, Gd, Tb, Dy, Ho, Er and Yb, I4/mmm (No. 139)

compound  a (Å)  c (Å)  formation energy (kcal/mol)
CeRu2P2   4.046  9.860  -125
PrRu2P2   4.046  9.813  -124
NdRu2P2   4.042  9.752  -124
SmRu2P2   4.033  9.644  -124
GdRu2P2   4.028  9.559  -122
TbRu2P2   4.022  9.497  -123
DyRu2P2   4.022  9.452  -123
HoRu2P2   4.019  9.419  -123
ErRu2P2   4.015  9.392  -123
YbRu2P2   4.022  9.489  -110

Isostructural ZRu4Sb12, Z = La, Ce, Nd and Eu, Im-3 (No. 204) (±5 kJ/mol per atom)

| compound | a (Å) | volume per formula unit (Å³) | Z–Sb distance (Å) | energy of formation (kJ/mol) |
| --- | --- | --- | --- | --- |
| LaRu4Sb12 | 9.250 | 395.8 | 3.48 | -704 |
| CeRu4Sb12 | 9.240 | 394.4 | 3.47 | -694 |
| NdRu4Sb12 | 9.236 | 394.0 | 3.46 | -665 |
| EuRu4Sb12 | 9.261 | 397.1 | 3.49 | -635 |